Crystal structures of TbGe2 (computed, ±7 meV/atom)

A) Cmmm, 62.3 Å³ per formula unit, energy above the lowest 0 meV/atom
   Tb: 12 Ge at 3.10–3.51 Å, 8 Tb at 3.94–4.37 Å
   Tb: 10 Ge at 2.93–3.11 Å, 7 Tb at 3.94–4.42 Å
   Ge: 2 Ge at 2.54 Å, 6 Tb at 2.93–3.51 Å
   Ge: 3 Ge at 2.47–2.50 Å, 6 Tb at 3.10–3.28 Å
   Ge: 4 Ge at 2.84 Å, 4 Tb at 3.01 Å
   Ge: 4 Ge at 2.84 Å, 4 Tb at 2.96 Å
   Ge: 3 Ge at 2.50–2.54 Å, 6 Tb at 3.10 Å
B) I4_1/amd, 63.3 Å³ per formula unit, energy above the lowest 61 meV/atom
   Tb: 12 Ge at 3.07–3.42 Å, 8 Tb at 3.93–4.54 Å
   Ge: 3 Ge at 2.48–2.58 Å, 6 Tb at 3.07–3.42 Å

* * *

Relaxed crystal structures (±1.2 kcal/mol per atom)

### TbTiGe
Space group P4/nmm (No. 129), 6 atoms in the conventional cell, origin choice 2
Cell: a = 4.041 Å, c = 7.665 Å
Tb ×2 at 0.7500 0.7500 0.3464
Ti ×2 at 0.2500 0.7500 0.0000
Ge ×2 at 0.2500 0.2500 0.2411
Volume 62.6 Å³ per formula unit, formation energy -53 kcal/mol

---

### Cs3HoO3
Space group C2/m (No. 12), 28 atoms in the conventional cell
Cell: a = 7.870 Å, b = 12.556 Å, c = 7.562 Å, β = 100.75 °
Cs ×4 at 0.6430 0.0000 0.3522
Cs ×4 at 0.5000 0.2921 0.5000
Cs ×4 at 0.5000 0.2349 0.0000
Ho ×4 at 0.8277 0.0000 0.8467
O ×4 at 0.8943 0.0000 0.1400
O ×8 at 0.7004 0.1371 0.7306
Volume 183.5 Å³ per formula unit, formation energy -352 kcal/mol

---

### TaNbO5
Space group Pna2_1 (No. 33), 28 atoms in the conventional cell
Cell: a = 12.223 Å, b = 7.053 Å, c = 5.653 Å
Ta ×4 at 0.8444 0.0339 0.2575
Nb ×4 at 0.9451 0.3518 0.7536
O ×4 at 0.0077 0.5239 0.9578
O ×4 at 0.9224 0.8096 0.2407
O ×4 at 0.8870 0.1929 0.0161
O ×4 at 0.8736 0.1468 0.5388
O ×4 at 0.8047 0.4861 0.7354
Volume 121.8 Å³ per formula unit, formation energy -455 kcal/mol

* * *

Crystal structures of TbNiGe (±7 meV/atom)

a) Pnma, 52.9 Å³ per formula unit, relative energy 0 meV/atom
   Tb: 6 Ni at 2.90–3.18 Å, 6 Ge at 2.95–3.06 Å, 8 Tb at 3.52–4.74 Å
   Ni: 4 Ge at 2.45–2.68 Å, 6 Tb at 2.90–3.18 Å
   Ge: 4 Ni at 2.45–2.68 Å, 6 Tb at 2.95–3.06 Å
b) C2/m, 53.5 Å³ per formula unit, relative energy 98 meV/atom
   Tb: 6 Ni at 2.93–3.21 Å, 6 Ge at 2.97–3.16 Å, 6 Tb at 3.38–4.13 Å
   Ni: 3 Ge at 2.39–2.59 Å, 1 Ni at 2.70 Å, 6 Tb at 2.93–3.21 Å
   Ge: 3 Ni at 2.39–2.59 Å, 1 Ge at 2.70 Å, 6 Tb at 2.97–3.16 Å